Relaxed crystal structures (calculated, machine-learned potential, ±4 kJ/mol per atom)

NpSnO3
Space group Amm2 (No. 38), 10 atoms in the conventional cell
Cell: a = 4.118 Å, b = 3.573 Å, c = 10.602 Å
Np ×2 at 0.5000 0.5000 0.4291
Sn ×2 at 0.0000 0.0000 0.6561
O ×2 at 0.5000 0.5000 0.8160
O ×2 at 0.0000 0.5000 0.5311
O ×2 at 0.5000 0.0000 0.5677
Volume 78.0 Å³ per formula unit, formation energy -1226 kJ/mol

NpTaO3
Space group Pm-3m (No. 221), 5 atoms in the conventional cell
Cell: a = 4.008 Å
Np ×1 at 0.5000 0.5000 0.5000
Ta ×1 at 0.0000 0.0000 0.0000
O ×3 at 0.0000 0.0000 0.5000
Volume 64.4 Å³ per formula unit, formation energy -1260 kJ/mol
Same arrangement of atoms: BaCeO3, CuPuO3, EuAlO3, BaReO3

NpTcO3
Space group Pm-3m (No. 221), 5 atoms in the conventional cell
Cell: a = 3.941 Å
Np ×1 at 0.5000 0.5000 0.5000
Tc ×1 at 0.0000 0.0000 0.0000
O ×3 at 0.0000 0.0000 0.5000
Volume 61.2 Å³ per formula unit, formation energy -990 kJ/mol
Same arrangement of atoms: CsMgO3, KUO3, CsKO3, KVF3

NpTiO3
Space group Pm-3m (No. 221), 5 atoms in the conventional cell
Cell: a = 3.891 Å
Np ×1 at 0.5000 0.5000 0.5000
Ti ×1 at 0.0000 0.0000 0.0000
O ×3 at 0.0000 0.0000 0.5000
Volume 58.9 Å³ per formula unit, formation energy -1522 kJ/mol
Same arrangement of atoms: EuTmO3, CsSrCl3, BaScO3, NiTbO3

NpV4O12
Space group I4_1/acd (No. 142), 136 atoms in the conventional cell, origin choice 2
Cell: a = 8.474 Å, c = 28.708 Å
Np ×8 at 0.5000 0.2500 0.3750
V ×32 at 0.3549 0.1084 0.6997
O ×16 at 0.7500 0.0520 0.5000
O ×16 at 0.0000 0.2500 0.7851
O ×32 at 0.4306 0.9902 0.6601
O ×32 at 0.4437 0.0573 0.4284
Volume 257.7 Å³ per formula unit, formation energy -4188 kJ/mol
Same arrangement of atoms: ThV4O12

NpW2O8
Space group Pbca (No. 61), 88 atoms in the conventional cell
Cell: a = 9.440 Å, b = 14.196 Å, c = 10.196 Å
Np ×8 at 0.7744 0.8905 0.9663
W ×8 at 0.5079 0.5593 0.7249
W ×8 at 0.6938 0.8509 0.6047
O ×8 at 0.8862 0.6212 0.6751
O ×8 at 0.7637 0.9653 0.5758
O ×8 at 0.6323 0.5112 0.8371
O ×8 at 0.7384 0.8193 0.7677
O ×8 at 0.5897 0.6374 0.6086
O ×8 at 0.7754 0.7298 0.9959
O ×8 at 0.5822 0.9664 0.8556
O ×8 at 0.5078 0.8541 0.5796
Volume 170.8 Å³ per formula unit, formation energy -2710 kJ/mol